Crystal structure (computed, ±0.03 eV/atom)

### MgO
Space group C2/c (No. 15), 48 atoms in the conventional cell
Cell: a = 14.933 Å, b = 8.605 Å, c = 5.592 Å, β = 90.26 °
Mg ×8 at 0.2215 0.3978 0.4229
Mg ×8 at 0.0661 0.1044 0.4245
Mg ×8 at 0.1626 0.2217 0.9226
O ×8 at 0.0673 0.1076 0.0700
O ×8 at 0.2201 0.4011 0.0726
O ×8 at 0.1599 0.2231 0.5721
Volume 29.9 Å³ per formula unit, formation energy -2.893 eV/atom